PtO3 polymorphs (computed, ±7 meV/atom)

1) Pnma, 41.6 Å³ per formula unit, relative energy 15 meV/atom
   Pt: 6 O at 1.94 Å
   O: 2 Pt at 1.96 Å
   O: 2 Pt at 1.94 Å

2) R-3c, 41.6 Å³ per formula unit, relative energy 0 meV/atom
   Pt: 6 O at 1.94 Å
   O: 2 Pt at 1.94 Å


PtO2 polymorphs

A) Pnnm, 31.5 Å³ per formula unit, relative energy 0 meV/atom; a = 4.473 Å, b = 4.513 Å, c = 3.123 Å
   Pt (0.000, 0.500, 0.500): 6 O at 1.99 Å
   O (0.737, 0.145, 0.500): 3 Pt at 1.99 Å

B) P6_3mc, 34.9 Å³ per formula unit, relative energy 58 meV/atom; a = 3.097 Å, c = 8.394 Å
   Pt (0.667, 0.333, 0.500): 6 O at 2.02 Å
   O (0.000, 0.000, 0.113): 3 Pt at 2.02 Å
   O (0.333, 0.667, 0.387): 3 Pt at 2.02 Å

C) P4_2/mnm, 32.0 Å³ per formula unit, relative energy 26 meV/atom; a = 4.511 Å, c = 3.148 Å
   Pt (0.500, 0.500, 0.500): 6 O at 1.97–1.99 Å
   O (0.809, 0.191, 0.500): 3 Pt at 1.97–1.99 Å

D) Pa-3, 29.1 Å³ per formula unit, relative energy 38 meV/atom; a = 4.884 Å
   Pt (0.000, 0.000, 0.500): 6 O at 2.00 Å
   O (0.656, 0.344, 0.844): 3 Pt at 2.00 Å


Mixtures of solids and their lowest-energy products at 0 K

PtO2 + As2O5: no products of lower energy found
CCl3 + MgCl2: no products of lower energy found
Bi2Se3 + Er2Se3: no products of lower energy found
NiSe + PdSe2 -> NiSe2 + PdSe   -2 ± 3 kcal/mol
3 UO3 + 3 CoO -> Co3O4 + U3O8   -32 ± 7 kcal/mol
3 SnF2 + 2 Er -> 3 Sn + 2 ErF3   -327 ± 5 kcal/mol
MnBr2 + Bi: no products of lower energy found
PmCl3 + ScCl3: no products of lower energy found


PtO2 + OsO2: no products of lower energy found

ZrI4 + NbI5: no products of lower energy found


Pt3O4 polymorphs

1) Im-3m, 79.2 Å³ per formula unit, energy above the lowest 1159 meV/atom
   Pt: 8 O at 2.34 Å
   O: 6 Pt at 2.34 Å

2) Pm-3n, 85.9 Å³ per formula unit, energy above the lowest 0 meV/atom
   Pt: 4 O at 1.97 Å
   O: 3 Pt at 1.97 Å


Median bond lengths in relaxed crystals

bond	neighbours	average length, median (Å)	average length, middle 80% (Å)	crystals	example
Pt(IV)–O	6	2.02	1.99–2.06	39	Ba5Pt2O9